Relaxed crystal structures (calculated, from a machine-learned potential, ±0.05 eV/atom)

Na10W13O39
Space group P-1 (No. 2), 62 atoms in the conventional cell
Cell: a = 6.662 Å, b = 8.600 Å, c = 13.867 Å, α = 75.63 °, β = 80.78 °, γ = 75.03 °
Na ×2 at 0.6954 0.1553 0.7704
Na ×2 at 0.8474 0.0799 0.3840
Na ×2 at 0.2277 0.3830 0.9223
Na ×2 at 0.5390 0.2312 0.1528
Na ×2 at 0.3801 0.3093 0.5387
W ×2 at 0.8849 0.3100 0.5385
W ×2 at 0.5778 0.4620 0.3076
W ×2 at 0.7323 0.3839 0.9222
W ×2 at 0.6555 0.9209 0.6161
W ×1 at 0.5000 0.0000 0.0000
W ×2 at 0.8102 0.8453 0.2299
W ×2 at 0.0380 0.2311 0.1533
O ×2 at 0.7273 0.3841 0.4244
O ×2 at 0.6510 0.4221 0.6148
O ×2 at 0.8835 0.3111 0.0386
O ×2 at 0.8053 0.3449 0.2300
O ×1 at 0.5000 0.5000 0.0000
O ×2 at 0.5731 0.4604 0.8088
O ×1 at 0.0000 0.5000 0.5000
O ×2 at 0.4653 0.2673 0.3465
O ×2 at 0.3106 0.3442 0.7311
O ×2 at 0.1548 0.4226 0.1137
O ×2 at 0.6115 0.1942 0.9613
O ×2 at 0.7692 0.1150 0.5769
O ×2 at 0.9222 0.0390 0.1940
O ×2 at 0.8065 0.8494 0.7312
O ×2 at 0.6503 0.9222 0.1166
O ×1 at 0.5000 0.0000 0.5000
O ×2 at 0.8841 0.8101 0.5371
O ×2 at 0.2716 0.1165 0.0776
O ×2 at 0.9612 0.2690 0.8462
O ×2 at 0.4231 0.0382 0.6922
O ×2 at 0.0392 0.2278 0.6536
Volume 739.6 Å³ per formula unit, formation energy -2.250 eV/atom

---

Mg6CrFe
Space group P-6m2 (No. 187), 8 atoms in the conventional cell
Cell: a = 6.080 Å, c = 4.886 Å
Mg ×3 at 0.5037 0.0073 0.5000
Mg ×3 at 0.1602 0.3205 0.0000
Cr ×1 at 0.6667 0.3333 0.0000
Fe ×1 at 0.0000 0.0000 0.5000
Volume 156.5 Å³ per formula unit, formation energy 0.236 eV/atom
Same arrangement of atoms: LiMg6Hf, CaMg6Ti, LiMg6V, NaMg6V

---

ZnCrGe2O6
Space group C2/c (No. 15), 40 atoms in the conventional cell
Cell: a = 9.683 Å, b = 8.889 Å, c = 5.228 Å, β = 98.23 °
Zn ×4 at 0.5000 0.7699 0.2500
Cr ×4 at 0.5000 0.4115 0.2500
Ge ×8 at 0.3042 0.0938 0.2264
O ×8 at 0.3629 0.9317 0.4172
O ×8 at 0.3856 0.7555 0.8870
O ×8 at 0.1241 0.0901 0.1596
Volume 111.3 Å³ per formula unit, formation energy -1.915 eV/atom

---

CsSmMo2O8
Space group C2/c (No. 15), 48 atoms in the conventional cell
Cell: a = 10.713 Å, b = 10.582 Å, c = 7.732 Å, β = 130.57 °
Cs ×4 at 0.0000 0.1934 0.2500
Sm ×4 at 0.0000 0.7688 0.2500
Mo ×8 at 0.8085 0.5016 0.2668
O ×8 at 0.8160 0.4292 0.0719
O ×8 at 0.2663 0.6575 0.3656
O ×8 at 0.0259 0.6060 0.4726
O ×8 at 0.6338 0.4275 0.2014
Volume 166.5 Å³ per formula unit, formation energy -2.546 eV/atom

---

Crystal structures of Na5W14O42 (±7 meV/atom)

1) Cm, 765.3 Å³ per formula unit, energy above the lowest 0 meV/atom; a = 38.180 Å, b = 5.378 Å, c = 7.607 Å, β = 101.5 °
   Na: 12 O at 2.40–2.97 Å
   W: 6 O at 1.78–2.07 Å
   O: 2 W at 1.78–2.07 Å, 1 to 2 Na at 2.40–2.97 Å
2) P1, 765.3 Å³ per formula unit, energy above the lowest 0 meV/atom; a = 5.378 Å, b = 7.607 Å, c = 19.275 Å, α = 78.6 °, β = 82.0 °, γ = 90.0 °
   Na: 12 O at 2.40–2.97 Å
   W: 6 O at 1.78–2.07 Å
   O: 2 W at 1.78–2.07 Å, 1 to 2 Na at 2.40–2.97 Å

---

Relaxed crystal structures (±3 kJ/mol per atom)

NaMg14WO16
Space group Pmmm (No. 47), 32 atoms in the conventional cell
Cell: a = 4.220 Å, b = 8.446 Å, c = 8.507 Å
Na ×1 at 0.5000 0.0000 0.0000
Mg ×1 at 0.5000 0.5000 0.0000
Mg ×1 at 0.5000 0.5000 0.5000
Mg ×2 at 0.0000 0.0000 0.2361
Mg ×2 at 0.0000 0.5000 0.2472
Mg ×2 at 0.0000 0.2477 0.0000
Mg ×2 at 0.0000 0.2564 0.5000
Mg ×4 at 0.5000 0.2522 0.2419
W ×1 at 0.5000 0.0000 0.5000
O ×2 at 0.5000 0.2647 0.0000
O ×2 at 0.5000 0.2529 0.5000
O ×4 at 0.0000 0.2490 0.2523
O ×1 at 0.0000 0.0000 0.0000
O ×1 at 0.0000 0.0000 0.5000
O ×1 at 0.0000 0.5000 0.0000
O ×1 at 0.0000 0.5000 0.5000
O ×2 at 0.5000 0.0000 0.2566
O ×2 at 0.5000 0.5000 0.2543
Volume 303.2 Å³ per formula unit, formation energy -8852 kJ/mol

Cs2CuBrCl3
Space group I4mm (No. 107), 14 atoms in the conventional cell
Cell: a = 5.122 Å, c = 16.321 Å
Cs ×2 at 0.5000 0.5000 0.1395
Cs ×2 at 0.0000 0.0000 0.3627
Cu ×2 at 0.5000 0.5000 0.4968
Br ×2 at 0.0000 0.0000 0.1458
Cl ×4 at 0.5000 0.0000 0.4991
Cl ×2 at 0.5000 0.5000 0.3574
Volume 214.1 Å³ per formula unit, formation energy -1070 kJ/mol

---

Crystal structures of Na2WO6 (±1.4 kcal/mol)

A) Pbca, 130.4 Å³ per formula unit, energy above the lowest 26.3 kcal/mol
   Na: 5 O at 2.24–2.64 Å
   W: 5 O at 1.76–2.04 Å
   O: 0 to 1 W at 1.76–2.04 Å, 0 to 2 Na at 2.24–2.64 Å, 0 to 1 O at 1.21–1.47 Å
B) Pbca, 156.1 Å³ per formula unit, energy above the lowest 12.1 kcal/mol
   Na: 6 O at 2.25–3.02 Å
   W: 4 O at 1.77–1.80 Å
   O: 0 to 1 W at 1.77–1.80 Å, 1 to 3 Na at 2.25–3.02 Å, 0 to 1 O at 1.20 Å
C) P1, 143.1 Å³ per formula unit, energy above the lowest 0.0 kcal/mol
   Na: 5 to 6 O at 2.25–3.03 Å
   W: 4 O at 1.77–1.79 Å
   O: 0 to 1 W at 1.77–1.79 Å, 0 to 3 Na at 2.25–3.03 Å, 0 to 1 O at 1.20 Å

---

Crystal structures of Mg14NbW (±7 meV/atom)

A) P-6m2, 332.4 Å³ per formula unit, energy above the lowest 44 meV/atom
   Mg: 10 to 12 Mg at 2.94–3.29 Å, 0 to 2 Nb at 3.03–3.12 Å, 0 to 2 W at 2.96–3.12 Å
   Nb: 12 Mg at 3.03–3.12 Å
   W: 12 Mg at 2.96–3.12 Å
B) Amm2, 334.1 Å³ per formula unit, energy above the lowest 0 meV/atom
   Mg: 8 to 12 Mg at 2.97–3.26 Å, 0 to 2 Nb at 2.98–3.17 Å, 0 to 2 W at 2.91–3.14 Å
   Nb: 10 Mg at 2.98–3.17 Å, 2 W at 3.02 Å
   W: 10 Mg at 2.91–3.14 Å, 2 Nb at 3.02 Å

---

Relaxed crystal structures (±0.05 eV/atom)

La7Nb3W4O30
Space group P-1 (No. 2), 44 atoms in the conventional cell
Cell: a = 6.843 Å, b = 10.044 Å, c = 10.073 Å, α = 115.02 °, β = 103.21 °, γ = 102.69 °
La ×2 at 0.6406 0.7653 0.1896; neighbours 10 O at 2.41–3.16 Å
La ×2 at 0.8765 0.4285 0.2351; neighbours 10 O at 2.42–3.20 Å
La ×2 at 0.4539 0.8165 0.5736; neighbours 10 O at 2.41–3.24 Å
La ×1 at 0.0000 0.0000 0.0000; neighbours 12 O at 2.52–2.74 Å
Nb ×1 at 0.5000 0.0000 0.0000; neighbours 6 O at 1.97–2.00 Å
Nb ×2 at 0.8518 0.2166 0.8278; neighbours 6 O at 1.85–2.27 Å
W ×2 at 0.6401 0.6159 0.7859; neighbours 6 O at 1.79–2.18 Å
W ×2 at 0.0229 0.1682 0.3814; neighbours 6 O at 1.80–2.19 Å
O ×2 at 0.7408 0.3482 0.9584; neighbours 1 Nb at 1.87 Å, 2 La at 2.41 Å
O ×2 at 0.4018 0.6116 0.6555; neighbours 1 W at 1.82 Å, 2 La at 2.45–2.51 Å
O ×2 at 0.7957 0.0476 0.3956; neighbours 1 W at 1.82 Å, 2 La at 2.41–2.48 Å
O ×2 at 0.0729 0.2835 0.0611; neighbours 1 W at 1.92 Å, 1 Nb at 2.20 Å, 2 La at 2.55–2.60 Å
O ×2 at 0.7854 0.7750 0.7180; neighbours 2 W at 1.95–2.13 Å, 2 La at 2.56–2.62 Å
O ×2 at 0.0074 0.9479 0.2241; neighbours 1 Nb at 2.03 Å, 1 W at 2.07 Å, 2 La at 2.52–2.61 Å
O ×2 at 0.0559 0.3346 0.7880; neighbours 1 Nb at 1.86 Å, 2 La at 2.44–2.50 Å
O ×2 at 0.7128 0.4606 0.6600; neighbours 1 W at 1.80 Å, 2 La at 2.53–2.56 Å
O ×2 at 0.2517 0.2035 0.5384; neighbours 1 W at 1.80 Å, 2 La at 2.53 Å
O ×2 at 0.6101 0.1342 0.6502; neighbours 1 Nb at 1.85 Å, 3 La at 2.47–2.82 Å
O ×2 at 0.4933 0.5169 0.8643; neighbours 1 W at 1.79 Å, 3 La at 2.55–2.91 Å
O ×2 at 0.9710 0.3471 0.4753; neighbours 1 W at 1.80 Å, 3 La at 2.59–2.85 Å
O ×2 at 0.7839 0.1376 0.1747; neighbours 1 Nb at 2.00 Å, 1 W at 2.19 Å, 3 La at 2.61–3.24 Å
O ×2 at 0.6360 0.0338 0.8586; neighbours 2 Nb at 1.97–2.27 Å, 3 La at 2.54–3.16 Å
O ×2 at 0.6052 0.8213 0.9609; neighbours 1 Nb at 2.00 Å, 1 W at 2.18 Å, 3 La at 2.57–3.20 Å
Volume 570.2 Å³ per formula unit, formation energy −3.175 eV/atom

---

KCaO3
Space group Pm-3m (No. 221), 5 atoms in the conventional cell
Cell: a = 4.626 Å
K ×1 at 0.0000 0.0000 0.0000; neighbours 12 O at 3.27 Å
Ca ×1 at 0.5000 0.5000 0.5000; neighbours 6 O at 2.31 Å
O ×3 at 0.5000 0.5000 0.0000; neighbours 2 Ca at 2.31 Å, 4 K at 3.27 Å
Volume 99.0 Å³ per formula unit, formation energy −1.150 eV/atom
Same arrangement of atoms: CsAcO3, BaNiO3, LuGaO3, LiYbO3

---

CsMgLaNb2O7
Space group P1 (No. 1), 12 atoms in the conventional cell
Cell: a = 3.730 Å, b = 6.257 Å, c = 9.409 Å, α = 75.79 °, β = 80.76 °, γ = 77.90 °
Cs ×1 at 0.0558 0.6390 0.4976; neighbours 10 O at 2.90–3.92 Å
La ×1 at 0.1522 0.0717 0.8533; neighbours 6 O at 2.38–2.47 Å
Mg ×1 at 0.7958 0.6276 0.1278; neighbours 6 O at 2.00–2.55 Å
Nb ×1 at 0.4518 0.1710 0.2178; neighbours 4 O at 1.85–2.12 Å
Nb ×1 at 0.5022 0.5411 0.8742; neighbours 6 O at 1.83–2.23 Å
O ×1 at 0.3747 0.7696 0.7181; neighbours 1 Nb at 1.83 Å, 1 La at 2.46 Å, 2 Cs at 2.90–3.11 Å
O ×1 at 0.9040 0.2426 0.2566; neighbours 2 Nb at 1.94–1.99 Å, 1 Mg at 2.40 Å, 2 Cs at 3.88–3.92 Å
O ×1 at 0.3536 0.5120 0.1050; neighbours 2 Mg at 2.00–2.05 Å, 2 Nb at 2.12 Å, 1 Cs at 3.91 Å
O ×1 at 0.0149 0.4290 0.9153; neighbours 2 Nb at 1.96–2.03 Å, 1 La at 2.38 Å, 1 Mg at 2.55 Å, 1 Cs at 3.81 Å
O ×1 at 0.6198 0.3137 0.7547; neighbours 1 Nb at 1.96 Å, 2 La at 2.40–2.47 Å, 2 Cs at 3.22–3.44 Å
O ×1 at 0.5813 0.8619 0.2488; neighbours 1 Nb at 1.85 Å, 1 Mg at 2.03 Å, 2 Cs at 3.04 Å
O ×1 at 0.6939 0.8209 0.9306; neighbours 1 Mg at 2.00 Å, 1 Nb at 2.23 Å, 2 La at 2.38–2.47 Å
Volume 206.7 Å³ per formula unit, formation energy −2.709 eV/atom

---

C2H8ClN
Space group Ibam (No. 72), 96 atoms in the conventional cell
Cell: a = 7.205 Å, b = 14.329 Å, c = 9.846 Å
H ×8 at 0.4199 0.3604 0.5000; neighbours 1 N at 1.04 Å
H ×8 at 0.2482 0.2837 0.5000; neighbours 1 N at 1.04 Å
H ×16 at 0.2626 0.3638 0.2867; neighbours 1 C at 1.09 Å
H ×16 at 0.0510 0.3876 0.3752; neighbours 1 C at 1.09 Å
H ×16 at 0.2342 0.4713 0.3761; neighbours 1 C at 1.09 Å
C ×16 at 0.2008 0.3973 0.3748; neighbours 3 H at 1.09 Å, 1 N at 1.48 Å
N ×8 at 0.2763 0.3547 0.5000; neighbours 2 H at 1.04 Å, 2 C at 1.48 Å
Cl ×8 at 0.7079 0.3602 0.5000
Volume 127.1 Å³ per formula unit, formation energy −0.347 eV/atom

---

Zn4CdSe5
Space group I-4m2 (No. 119), 20 atoms in the conventional cell
Cell: a = 4.043 Å, c = 28.787 Å
Zn ×4 at 0.0000 0.5000 0.6450; neighbours 4 Se at 2.45 Å
Zn ×4 at 0.5000 0.0000 0.5483; neighbours 4 Se at 2.45 Å
Cd ×2 at 0.0000 0.5000 0.2500; neighbours 4 Se at 2.60 Å
Se ×2 at 0.0000 0.0000 0.5000; neighbours 4 Zn at 2.45 Å
Se ×4 at 0.5000 0.5000 0.4033; neighbours 4 Zn at 2.45 Å
Se ×4 at 0.0000 0.0000 0.3069; neighbours 2 Zn at 2.45 Å, 2 Cd at 2.60 Å
Volume 235.2 Å³ per formula unit, formation energy −0.882 eV/atom

---

MgMn6O8F4
Space group P2/m (No. 10), 19 atoms in the conventional cell
Cell: a = 5.148 Å, b = 2.974 Å, c = 13.945 Å, β = 99.40 °
Mg ×1 at 0.5000 0.0000 0.0000; neighbours 4 F at 1.96 Å, 2 O at 2.05 Å
Mn ×2 at 0.4925 0.5000 0.6619; neighbours 4 O at 1.90 Å, 2 F at 2.03 Å
Mn ×1 at 0.0000 0.5000 0.0000; neighbours 4 O at 1.95 Å, 2 F at 2.12 Å
Mn ×2 at 0.0409 0.0000 0.7793; neighbours 4 O at 1.88–2.05 Å
Mn ×1 at 0.0000 0.0000 0.5000; neighbours 4 O at 1.93 Å, 2 F at 2.37 Å
O ×2 at 0.1204 0.0000 0.9280; neighbours 3 Mn at 1.95–2.05 Å, 1 Mg at 2.05 Å
O ×2 at 0.6311 0.0000 0.2727; neighbours 3 Mn at 1.91–1.94 Å
O ×2 at 0.8226 0.5000 0.7454; neighbours 3 Mn at 1.88–1.90 Å
O ×2 at 0.8227 0.5000 0.4299; neighbours 3 Mn at 1.90–1.93 Å
F ×2 at 0.6486 0.0000 0.5907; neighbours 3 Mn at 2.03–2.37 Å
F ×2 at 0.3929 0.5000 0.0759; neighbours 2 Mg at 1.96 Å, 1 Mn at 2.12 Å
Volume 210.7 Å³ per formula unit, formation energy −2.277 eV/atom

---

MnRh2Sn
Space group Fm-3m (No. 225), 16 atoms in the conventional cell
Cell: a = 6.228 Å
Mn ×4 at 0.0000 0.0000 0.5000; neighbours 8 Rh at 2.70 Å, 6 Sn at 3.11 Å
Sn ×4 at 0.0000 0.0000 0.0000; neighbours 8 Rh at 2.70 Å, 6 Mn at 3.11 Å
Rh ×8 at 0.2500 0.7500 0.2500; neighbours 4 Sn at 2.70 Å, 4 Mn at 2.70 Å, 6 Rh at 3.11 Å
Volume 60.4 Å³ per formula unit, formation energy −0.584 eV/atom
Same arrangement of atoms: Hf2MoPt, LiPtHg2, LiNbIr2, MgAg2Cd

---

CH3S
Space group P2_1/c (No. 14), 40 atoms in the conventional cell
Cell: a = 5.088 Å, b = 14.194 Å, c = 6.626 Å, β = 107.46 °
H ×4 at 0.9737 0.2744 0.5345; neighbours 1 C at 1.09 Å
H ×4 at 0.8074 0.3788 0.4103; neighbours 1 C at 1.09 Å
H ×4 at 0.2250 0.6549 0.3401; neighbours 1 C at 1.09 Å
H ×4 at 0.0058 0.1088 0.5728; neighbours 1 C at 1.09 Å
H ×4 at 0.7184 0.9736 0.3383; neighbours 1 C at 1.09 Å
H ×4 at 0.6962 0.6393 0.7167; neighbours 1 C at 1.09 Å
C ×4 at 0.0880 0.6545 0.4386; neighbours 3 H at 1.09 Å, 1 S at 1.81 Å
C ×4 at 0.7717 0.8995 0.3650; neighbours 3 H at 1.09 Å, 1 S at 1.81 Å
S ×4 at 0.7868 0.9170 0.8211; neighbours 1 C at 1.81 Å, 1 S at 2.04 Å
S ×4 at 0.6036 0.6514 0.0441; neighbours 1 C at 1.81 Å, 1 S at 2.04 Å
Volume 57.1 Å³ per formula unit, formation energy −0.149 eV/atom

---

Crystal structures of Nb12WO33 (±30 kJ/mol)

a) C2, 630.4 Å³ per formula unit, energy above the lowest 0.1 kJ/mol; a = 22.249 Å, b = 3.829 Å, c = 17.692 Å, β = 123.2 °
   Nb: 6 O at 1.78–2.26 Å
   W: 4 O at 1.77 Å
   O: 1 to 3 Nb at 1.78–2.26 Å, 0 to 1 W at 1.77 Å

b) P1, 630.4 Å³ per formula unit, energy above the lowest 0.0 kJ/mol; a = 3.830 Å, b = 11.288 Å, c = 14.984 Å, α = 83.4 °, β = 82.7 °, γ = 80.2 °
   Nb: 6 O at 1.78–2.26 Å
   W: 4 O at 1.77 Å
   O: 1 to 3 Nb at 1.78–2.26 Å, 0 to 1 W at 1.77 Å

---

Crystal structures of LiNbWO6 (±1.4 kcal/mol)

a) P-42_1m, 100.2 Å³ per formula unit, energy above the lowest 0.0 kcal/mol; a = 4.670 Å, c = 9.192 Å
   Li: 6 O at 1.99–2.24 Å
   Nb: 6 O at 1.89–2.04 Å
   W: 6 O at 1.74–2.17 Å
   O: 0 to 2 Nb at 1.89–2.04 Å, 1 W at 1.74–2.17 Å, 0 to 2 Li at 1.99–2.24 Å

b) R3, 103.9 Å³ per formula unit, energy above the lowest 6.4 kcal/mol; a = 5.150 Å, c = 13.578 Å
   Li: 6 O at 2.07–2.15 Å
   Nb: 6 O at 1.84–2.16 Å
   W: 6 O at 1.81–2.04 Å
   O: 1 Nb at 1.84–2.16 Å, 1 W at 1.81–2.04 Å, 1 Li at 2.07–2.15 Å

c) Cc, 141.1 Å³ per formula unit, energy above the lowest 21.4 kcal/mol; a = 10.190 Å, b = 10.421 Å, c = 7.219 Å, β = 132.6 °
   Li: 2 O at 1.89–1.93 Å
   Nb: 6 O at 1.81–2.26 Å
   W: 6 O at 1.76–2.19 Å
   O: 0 to 2 Nb at 1.81–2.26 Å, 0 to 2 W at 1.76–2.19 Å, 0 to 1 Li at 1.89–1.93 Å